Crystal structures (calculated, ±0.7 kcal/mol per atom)

### MgNb2P2O10
Space group C2/m (No. 12), 30 atoms in the conventional cell
Cell: a = 9.593 Å, b = 9.188 Å, c = 4.176 Å, β = 92.86 °
Mg ×2 at 0.5000 0.5000 0.5000
Nb ×4 at 0.2465 0.5000 0.8786
P ×4 at 0.0000 0.2528 0.0000
O ×8 at 0.9033 0.3438 0.1941
O ×8 at 0.0879 0.1503 0.2235
O ×4 at 0.7133 0.5000 0.6988
Volume 183.8 Å³ per formula unit, formation energy -918 kcal/mol

---

### MgNb2P2O10
Space group P1 (No. 1), 15 atoms in the conventional cell
Cell: a = 5.252 Å, b = 6.349 Å, c = 6.374 Å, α = 91.54 °, β = 92.15 °, γ = 91.85 °
Mg ×1 at 0.0032 0.3203 0.6793
Nb ×1 at 0.2339 0.7513 0.7523
Nb ×1 at 0.7652 0.2456 0.2511
P ×1 at 0.5039 0.2450 0.7559
P ×1 at 0.4955 0.7521 0.2476
O ×1 at 0.9261 0.6391 0.7096
O ×1 at 0.0745 0.2878 0.3613
O ×1 at 0.6150 0.5366 0.2279
O ×1 at 0.6983 0.9276 0.2194
O ×1 at 0.7275 0.2341 0.9166
O ×1 at 0.6432 0.2174 0.5538
O ×1 at 0.3663 0.4505 0.7693
O ×1 at 0.2785 0.0871 0.7738
O ×1 at 0.2922 0.7727 0.0711
O ×1 at 0.3766 0.7829 0.4610
Volume 212.2 Å³ per formula unit, formation energy -874 kcal/mol

---

### MgNb5P9O36
Space group P3c1 (No. 158), 102 atoms in the conventional cell
Cell: a = 8.638 Å, c = 22.074 Å
Mg ×2 at 0.3333 0.6667 0.6941
Nb ×2 at 0.6667 0.3333 0.3582
Nb ×2 at 0.6667 0.3333 0.6426
Nb ×2 at 0.3333 0.6667 0.9766
Nb ×2 at 0.0000 0.0000 0.0251
Nb ×2 at 0.0000 0.0000 0.3028
P ×6 at 0.9528 0.3390 0.2500
P ×6 at 0.6119 0.6682 0.5861
P ×6 at 0.2809 0.9968 0.9150
O ×6 at 0.8468 0.3318 0.3077
O ×6 at 0.4674 0.2922 0.6957
O ×6 at 0.5453 0.7188 0.6391
O ×6 at 0.1351 0.6333 0.0279
O ×6 at 0.1964 0.0299 0.9702
O ×6 at 0.8042 0.9769 0.3585
O ×6 at 0.6805 0.1527 0.4090
O ×6 at 0.6292 0.4995 0.5940
O ×6 at 0.3887 0.5089 0.7457
O ×6 at 0.2904 0.8261 0.9250
O ×6 at 0.0184 0.8218 0.0697
O ×6 at 0.9792 0.1736 0.2567
Volume 713.1 Å³ per formula unit, formation energy -3141 kcal/mol
Same arrangement of atoms: CaTa5P9O36

---

Crystal structures (±3 kJ/mol per atom)

Mg2Nb4P6S3O36
Space group P3c1 (No. 158), 102 atoms in the conventional cell
Cell: a = 8.596 Å, c = 21.983 Å
Mg ×2; neighbours 6 O at 1.96–2.06 Å
Mg ×2; neighbours 6 O at 2.00–2.08 Å
Nb ×2; neighbours 6 O at 1.89–2.03 Å
Nb ×2; neighbours 6 O at 1.93–1.99 Å
Nb ×2; neighbours 6 O at 1.93–1.96 Å
Nb ×2; neighbours 6 O at 1.92–2.01 Å
P ×6; neighbours 4 O at 1.47–1.57 Å
P ×6; neighbours 4 O at 1.46–1.57 Å
S ×6; neighbours 4 O at 1.43–1.51 Å
O ×6; neighbours 1 S at 1.43 Å, 1 Mg at 2.06 Å
O ×6; neighbours 1 S at 1.50 Å, 1 Nb at 2.03 Å
O ×6; neighbours 1 P at 1.47 Å, 1 Mg at 2.00 Å
O ×6; neighbours 1 P at 1.54 Å, 1 Nb at 1.99 Å
O ×6; neighbours 1 P at 1.53 Å, 1 Nb at 1.96 Å
O ×6; neighbours 1 P at 1.57 Å, 1 Nb at 1.92 Å
O ×6; neighbours 1 P at 1.46 Å, 1 Mg at 1.96 Å
O ×6; neighbours 1 P at 1.57 Å, 1 Nb at 1.89 Å
O ×6; neighbours 1 S at 1.43 Å, 1 Mg at 2.08 Å
O ×6; neighbours 1 P at 1.55 Å, 1 Nb at 1.93 Å
O ×6; neighbours 1 P at 1.55 Å, 1 Nb at 1.93 Å
O ×6; neighbours 1 S at 1.51 Å, 1 Nb at 2.01 Å
Volume 703.4 Å³ per formula unit, formation energy -12019 kJ/mol

---

MgPb6Ti3Nb2O18
Space group P1 (No. 1), 30 atoms in the conventional cell
Cell: a = 5.594 Å, b = 5.681 Å, c = 13.809 Å, α = 88.55 °, β = 89.82 °, γ = 61.01 °
Mg ×1; neighbours 6 O at 2.03–2.22 Å
Ti ×1; neighbours 6 O at 1.78–2.30 Å
Ti ×1; neighbours 6 O at 1.78–2.30 Å
Ti ×1; neighbours 6 O at 1.79–2.27 Å
Nb ×1; neighbours 6 O at 1.86–2.20 Å
Nb ×1; neighbours 6 O at 1.82–2.33 Å
Pb ×1; neighbours 8 O at 2.44–2.92 Å
Pb ×1; neighbours 9 O at 2.42–3.03 Å
Pb ×1; neighbours 9 O at 2.41–2.97 Å
Pb ×1; neighbours 10 O at 2.39–3.06 Å
Pb ×1; neighbours 9 O at 2.38–3.02 Å
Pb ×1; neighbours 7 O at 2.41–2.86 Å
O ×1; neighbours 2 Ti at 1.93–2.02 Å, 2 Pb at 2.42–2.66 Å
O ×1; neighbours 2 Ti at 1.90–2.09 Å, 2 Pb at 2.47–2.54 Å
O ×1; neighbours 2 Ti at 1.78–2.30 Å, 4 Pb at 2.71–2.94 Å
O ×1; neighbours 2 Ti at 1.96 Å, 3 Pb at 2.41–3.03 Å
O ×1; neighbours 2 Ti at 1.89–2.08 Å, 2 Pb at 2.49–2.60 Å
O ×1; neighbours 2 Ti at 1.79–2.30 Å, 4 Pb at 2.56–3.05 Å
O ×1; neighbours 1 Ti at 2.00 Å, 1 Nb at 2.00 Å, 3 Pb at 2.39–2.97 Å
O ×1; neighbours 1 Ti at 1.87 Å, 1 Nb at 2.20 Å, 3 Pb at 2.45–3.05 Å
O ×1; neighbours 1 Nb at 1.92 Å, 1 Ti at 2.27 Å, 4 Pb at 2.58–3.06 Å
O ×1; neighbours 1 Nb at 1.96 Å, 1 Mg at 2.03 Å, 3 Pb at 2.39–2.95 Å
O ×1; neighbours 1 Nb at 1.86 Å, 1 Mg at 2.09 Å, 3 Pb at 2.58–2.98 Å
O ×1; neighbours 1 Mg at 2.03 Å, 1 Nb at 2.04 Å, 2 Pb at 2.38–2.55 Å
O ×1; neighbours 1 Nb at 1.95 Å, 1 Mg at 2.06 Å, 3 Pb at 2.41–3.02 Å
O ×1; neighbours 1 Nb at 1.97 Å, 1 Mg at 2.04 Å, 2 Pb at 2.41–2.51 Å
O ×1; neighbours 1 Nb at 1.82 Å, 1 Mg at 2.22 Å, 4 Pb at 2.81–2.92 Å
O ×1; neighbours 1 Nb at 2.01 Å, 1 Ti at 2.02 Å, 2 Pb at 2.44–2.64 Å
O ×1; neighbours 1 Nb at 2.00 Å, 1 Ti at 2.07 Å, 2 Pb at 2.46–2.61 Å
O ×1; neighbours 1 Ti at 1.78 Å, 1 Nb at 2.33 Å, 4 Pb at 2.74–2.98 Å
Volume 383.7 Å³ per formula unit, formation energy -6826 kJ/mol

---

MgPb4TiNb2O12
Space group P1 (No. 1), 40 atoms in the conventional cell
Cell: a = 7.931 Å, b = 8.154 Å, c = 9.800 Å, α = 65.92 °, β = 66.18 °, γ = 89.92 °
Mg ×1; neighbours 6 O at 2.03–2.19 Å
Mg ×1; neighbours 6 O at 2.02–2.26 Å
Ti ×1; neighbours 6 O at 1.78–2.24 Å
Ti ×1; neighbours 6 O at 1.80–2.22 Å
Nb ×1; neighbours 6 O at 1.86–2.19 Å
Nb ×1; neighbours 6 O at 1.86–2.30 Å
Nb ×1; neighbours 6 O at 1.89–2.13 Å
Nb ×1; neighbours 6 O at 1.85–2.30 Å
Pb ×1; neighbours 8 O at 2.40–2.93 Å
Pb ×1; neighbours 7 O at 2.34–2.94 Å
Pb ×1; neighbours 9 O at 2.37–3.05 Å
Pb ×1; neighbours 8 O at 2.35–3.00 Å
Pb ×1; neighbours 9 O at 2.37–2.99 Å
Pb ×1; neighbours 9 O at 2.43–3.08 Å
Pb ×1; neighbours 10 O at 2.40–3.06 Å
Pb ×1; neighbours 9 O at 2.39–3.07 Å
O ×1; neighbours 1 Nb at 1.87 Å, 1 Mg at 2.14 Å, 3 Pb at 2.59–3.05 Å
O ×1; neighbours 1 Mg at 2.03 Å, 1 Nb at 2.13 Å, 3 Pb at 2.37–3.00 Å
O ×1; neighbours 1 Mg at 2.04 Å, 1 Nb at 2.10 Å, 2 Pb at 2.37–2.42 Å
O ×1; neighbours 1 Nb at 1.86 Å, 1 Mg at 2.19 Å, 4 Pb at 2.76–2.88 Å
O ×1; neighbours 1 Ti at 1.98 Å, 1 Nb at 2.03 Å, 3 Pb at 2.38–3.08 Å
O ×1; neighbours 1 Nb at 1.94 Å, 1 Mg at 2.05 Å, 3 Pb at 2.43–2.87 Å
O ×1; neighbours 1 Nb at 1.97 Å, 1 Mg at 2.06 Å, 2 Pb at 2.34–2.62 Å
O ×1; neighbours 1 Nb at 1.97 Å, 1 Ti at 2.01 Å, 3 Pb at 2.50–2.93 Å
O ×1; neighbours 1 Ti at 1.85 Å, 1 Nb at 2.09 Å, 2 Pb at 2.68–2.80 Å
O ×1; neighbours 1 Nb at 1.95 Å, 1 Ti at 2.11 Å, 2 Pb at 2.54–2.72 Å
O ×1; neighbours 1 Nb at 1.89 Å, 1 Ti at 2.12 Å, 3 Pb at 2.75–3.05 Å
O ×1; neighbours 1 Nb at 1.86 Å, 1 Ti at 2.24 Å, 2 Pb at 2.65–2.73 Å
O ×1; neighbours 1 Nb at 2.03 Å, 1 Mg at 2.05 Å, 2 Pb at 2.39–2.43 Å
O ×1; neighbours 1 Nb at 1.94 Å, 1 Mg at 2.02 Å, 3 Pb at 2.54–3.05 Å
O ×1; neighbours 1 Ti at 1.78 Å, 1 Nb at 2.30 Å, 4 Pb at 2.76–3.05 Å
O ×1; neighbours 1 Nb at 1.98 Å, 1 Mg at 2.26 Å, 4 Pb at 2.42–3.02 Å
O ×1; neighbours 1 Nb at 2.00 Å, 1 Ti at 2.02 Å, 3 Pb at 2.40–3.07 Å
O ×1; neighbours 1 Nb at 1.98 Å, 1 Mg at 2.04 Å, 3 Pb at 2.41–2.95 Å
O ×1; neighbours 1 Nb at 1.95 Å, 1 Mg at 2.07 Å, 2 Pb at 2.35–2.62 Å
O ×1; neighbours 1 Ti at 1.93 Å, 1 Nb at 2.08 Å, 3 Pb at 2.46–2.97 Å
O ×1; neighbours 1 Ti at 1.86 Å, 1 Nb at 2.19 Å, 2 Pb at 2.57–2.59 Å
O ×1; neighbours 1 Nb at 1.85 Å, 1 Ti at 2.22 Å, 4 Pb at 2.87–2.98 Å
O ×1; neighbours 1 Nb at 1.91 Å, 1 Mg at 2.12 Å, 4 Pb at 2.55–3.06 Å
O ×1; neighbours 1 Ti at 1.80 Å, 1 Nb at 2.30 Å, 3 Pb at 2.60–3.02 Å
Volume 259.5 Å³ per formula unit, formation energy -4445 kJ/mol

---

MgPb4TiNb2O12
Space group Pmm2 (No. 25), 20 atoms in the conventional cell
Cell: a = 5.675 Å, b = 7.923 Å, c = 5.762 Å
Mg ×1; neighbours 6 O at 2.01–2.16 Å
Ti ×1; neighbours 6 O at 1.82–2.19 Å
Nb ×1; neighbours 6 O at 1.90–2.05 Å
Nb ×1; neighbours 6 O at 1.87–2.25 Å
Pb ×2; neighbours 7 O at 2.32–2.88 Å
Pb ×2; neighbours 9 O at 2.44–2.99 Å
O ×2; neighbours 1 Nb at 1.95 Å, 1 Mg at 2.08 Å, 3 Pb at 2.32–2.90 Å
O ×2; neighbours 1 Ti at 1.98 Å, 1 Nb at 2.02 Å, 3 Pb at 2.44–2.88 Å
O ×2; neighbours 1 Mg at 2.01 Å, 1 Nb at 2.05 Å, 2 Pb at 2.46 Å
O ×2; neighbours 1 Nb at 1.90 Å, 1 Mg at 2.16 Å, 4 Pb at 2.59–2.99 Å
O ×2; neighbours 1 Nb at 1.87 Å, 1 Ti at 2.19 Å, 2 Pb at 2.77 Å
O ×2; neighbours 1 Ti at 1.82 Å, 1 Nb at 2.25 Å, 2 Pb at 2.64 Å
Volume 259.1 Å³ per formula unit, formation energy -4439 kJ/mol

---

MgPr2Nb2O8
Space group P-1 (No. 2), 13 atoms in the conventional cell
Cell: a = 5.346 Å, b = 5.710 Å, c = 6.342 Å, α = 112.98 °, β = 99.99 °, γ = 102.93 °
Pr ×2; neighbours 8 O at 2.31–3.09 Å
Mg ×1; neighbours 6 O at 1.87–2.32 Å
Nb ×2; neighbours 6 O at 1.90–2.15 Å, 1 Nb at 2.71 Å
O ×2; neighbours 1 Nb at 1.90 Å, 1 Mg at 2.20 Å, 2 Pr at 2.42–3.09 Å
O ×2; neighbours 1 Mg at 1.87 Å, 1 Nb at 2.10 Å, 2 Pr at 2.31–2.35 Å
O ×2; neighbours 2 Nb at 2.13–2.15 Å, 1 Mg at 2.32 Å, 2 Pr at 2.47–2.58 Å
O ×2; neighbours 2 Nb at 2.08–2.13 Å, 2 Pr at 2.44–2.51 Å
Volume 166.2 Å³ per formula unit, formation energy -3882 kJ/mol

---

Rb3MgNb5O15
Space group P2_12_12_1 (No. 19), 96 atoms in the conventional cell
Cell: a = 6.488 Å, b = 11.579 Å, c = 18.998 Å
Rb ×4; neighbours 10 O at 2.80–3.73 Å
Rb ×4; neighbours 10 O at 2.81–3.61 Å
Rb ×4; neighbours 10 O at 2.83–3.67 Å
Mg ×4; neighbours 6 O at 1.93–2.39 Å
Nb ×4; neighbours 6 O at 1.79–2.48 Å
Nb ×4; neighbours 6 O at 1.76–2.32 Å
Nb ×4; neighbours 6 O at 1.77–2.31 Å
Nb ×4; neighbours 6 O at 1.81–2.27 Å
Nb ×4; neighbours 6 O at 1.81–2.26 Å
O ×4; neighbours 1 Nb at 1.79 Å, 4 Rb at 2.80–3.05 Å
O ×4; neighbours 1 Nb at 1.76 Å, 4 Rb at 2.93–3.20 Å
O ×4; neighbours 1 Nb at 1.77 Å, 4 Rb at 2.94–3.21 Å
O ×4; neighbours 1 Nb at 1.90 Å, 1 Mg at 1.99 Å, 2 Rb at 2.81–2.83 Å
O ×4; neighbours 2 Nb at 1.92–1.98 Å, 2 Rb at 2.92–2.98 Å
O ×4; neighbours 2 Nb at 1.93–1.98 Å, 2 Rb at 2.92–2.99 Å
O ×4; neighbours 3 Nb at 1.98–2.48 Å, 1 Mg at 2.39 Å, 1 Rb at 3.73 Å
O ×4; neighbours 3 Nb at 1.94–2.32 Å, 1 Mg at 2.08 Å, 1 Rb at 3.56 Å
O ×4; neighbours 3 Nb at 1.95–2.31 Å, 1 Mg at 2.08 Å, 1 Rb at 3.62 Å
O ×4; neighbours 2 Nb at 1.96 Å, 1 Mg at 2.25 Å, 1 Rb at 3.58 Å
O ×4; neighbours 3 Nb at 1.97–2.11 Å, 1 Rb at 3.61 Å
O ×4; neighbours 3 Nb at 1.98–2.10 Å, 1 Rb at 3.67 Å
O ×4; neighbours 1 Nb at 1.88 Å, 1 Mg at 1.93 Å, 2 Rb at 3.03–3.09 Å
O ×4; neighbours 2 Nb at 1.81–2.08 Å, 2 Rb at 3.27 Å
O ×4; neighbours 2 Nb at 1.81–2.08 Å, 2 Rb at 3.23–3.28 Å
Volume 356.8 Å³ per formula unit, formation energy -6457 kJ/mol

---

Rb3MgNbO8
Space group C2 (No. 5), 26 atoms in the conventional cell
Cell: a = 12.146 Å, b = 7.054 Å, c = 5.807 Å, β = 112.58 °
Rb ×2; neighbours 8 O at 2.68–3.75 Å
Rb ×4; neighbours 8 O at 2.76–3.55 Å
Mg ×2; neighbours 6 O at 2.04–2.12 Å
Nb ×2; neighbours 8 O at 1.97–2.21 Å
O ×4; neighbours 1 Mg at 2.04 Å, 1 Nb at 2.07 Å, 3 Rb at 2.92–3.37 Å
O ×4; neighbours 1 O at 1.49 Å, 1 Nb at 2.01 Å, 3 Rb at 2.76–3.75 Å
O ×4; neighbours 1 O at 1.49 Å, 1 Mg at 2.12 Å, 1 Nb at 2.21 Å, 3 Rb at 2.68–3.55 Å
O ×4; neighbours 1 Nb at 1.97 Å, 1 Mg at 2.06 Å, 3 Rb at 2.72–3.24 Å
Volume 229.7 Å³ per formula unit, formation energy -2138 kJ/mol

---

RbMgNbO3
Space group R3m (No. 160), 18 atoms in the conventional cell
Cell: a = 6.212 Å, c = 12.161 Å
Rb ×3; neighbours 9 O at 3.21–3.40 Å
Mg ×3; neighbours 3 O at 1.94 Å
Nb ×3; neighbours 3 O at 1.83 Å
O ×9; neighbours 1 Nb at 1.83 Å, 1 Mg at 1.94 Å, 3 Rb at 3.21–3.40 Å
Volume 135.5 Å³ per formula unit, formation energy -1293 kJ/mol